Relaxed crystal structures (calculated, ±0.07 eV per atom)

MoWTe4
Space group P3m1 (No. 156), 6 atoms in the conventional cell
Cell: a = 3.508 Å, c = 22.498 Å
Te ×1 at 0.6667 0.3333 0.5367; neighbours 3 Mo at 2.71 Å
Te ×1 at 0.0000 0.0000 0.0651; neighbours 3 W at 2.71 Å
Te ×1 at 0.0000 0.0000 0.2259; neighbours 3 W at 2.72 Å
Te ×1 at 0.6667 0.3333 0.3761; neighbours 3 Mo at 2.71 Å
Mo ×1 at 0.0000 0.0000 0.4565; neighbours 6 Te at 2.71 Å, 6 Mo at 3.51 Å
W ×1 at 0.6667 0.3333 0.1454; neighbours 6 Te at 2.71 Å, 6 W at 3.51 Å
Volume 239.7 Å³ per formula unit, formation energy -1.15 eV per formula unit

Th3Mo
Space group P2_1/m (No. 11), 8 atoms in the conventional cell
Cell: a = 6.908 Å, b = 3.797 Å, c = 8.811 Å, β = 100.78 °
Th ×2 at 0.7412 0.2500 0.9496; neighbours 4 Mo at 2.88–3.75 Å, 12 Th at 3.67–4.08 Å
Th ×2 at 0.5838 0.2500 0.3525; neighbours 2 Mo at 2.92 Å, 13 Th at 3.37–5.08 Å
Th ×2 at 0.0987 0.2500 0.3644; neighbours 3 Mo at 2.96–3.78 Å, 13 Th at 3.37–5.08 Å
Mo ×2 at 0.8046 0.7500 0.1992; neighbours 9 Th at 2.88–3.78 Å, 2 Mo at 3.80 Å
Volume 113.5 Å³ per formula unit, formation energy 0.79 eV per formula unit

TiMo3
Space group Immm (No. 71), 8 atoms in the conventional cell
Cell: a = 3.145 Å, b = 4.418 Å, c = 8.950 Å
Ti ×2 at 0.5000 0.5000 0.0000; neighbours 12 Mo at 2.71–3.10 Å, 2 Ti at 3.15 Å
Mo ×4 at 0.5000 0.0000 0.7564; neighbours 10 Mo at 2.69–3.19 Å, 4 Ti at 2.78–3.10 Å
Mo ×2 at 0.5000 0.5000 0.5000; neighbours 10 Mo at 2.69–3.19 Å, 4 Ti at 2.71 Å
Volume 62.2 Å³ per formula unit, formation energy -0.41 eV per formula unit

TiMo
Space group Cmmm (No. 65), 4 atoms in the conventional cell
Cell: a = 3.173 Å, b = 4.623 Å, c = 4.317 Å
Ti ×2 at 0.0000 0.0000 0.5000; neighbours 8 Mo at 2.68–3.16 Å, 6 Ti at 2.80–3.17 Å
Mo ×2 at 0.5000 0.0000 0.0000; neighbours 8 Ti at 2.68–3.16 Å, 6 Mo at 2.80–3.17 Å
Volume 31.7 Å³ per formula unit, formation energy -0.04 eV per formula unit